Crystal structures (calculated, machine-learned potential, ±3 kJ/mol per atom)

RbB3O5
Space group P2_12_12_1 (No. 19), 36 atoms in the conventional cell
Cell: a = 6.097 Å, b = 8.390 Å, c = 8.701 Å
Rb ×4 at 0.3657 0.6567 0.6007; neighbours 10 O at 2.81–3.45 Å
B ×4 at 0.8684 0.7921 0.7964; neighbours 3 O at 1.36–1.38 Å
B ×4 at 0.1340 0.0011 0.7428; neighbours 4 O at 1.46 Å
B ×4 at 0.7836 0.6216 0.0093; neighbours 3 O at 1.36–1.39 Å
O ×4 at 0.7779 0.4939 0.9140; neighbours 2 B at 1.36–1.47 Å, 2 Rb at 2.96–2.99 Å
O ×4 at 0.9061 0.9419 0.7412; neighbours 2 B at 1.36–1.48 Å, 2 Rb at 2.81–3.10 Å
O ×4 at 0.7666 0.6078 0.1643; neighbours 2 B at 1.36–1.46 Å, 2 Rb at 2.91–3.20 Å
O ×4 at 0.6749 0.2268 0.4514; neighbours 2 B at 1.38 Å, 1 Rb at 3.45 Å
O ×4 at 0.8650 0.6654 0.6988; neighbours 2 B at 1.36–1.47 Å, 3 Rb at 3.00–3.17 Å
Volume 111.3 Å³ per formula unit, formation energy -2348 kJ/mol

RbB3O5
Space group C2/c (No. 15), 72 atoms in the conventional cell
Cell: a = 9.754 Å, b = 8.824 Å, c = 9.144 Å, β = 104.38 °
Rb ×8 at 0.9246 0.3454 0.5566; neighbours 12 O at 2.71–3.75 Å
B ×8 at 0.2957 0.5071 0.7623; neighbours 4 O at 1.44–1.51 Å
B ×8 at 0.1783 0.7497 0.8193; neighbours 3 O at 1.37 Å
B ×8 at 0.5743 0.4613 0.9333; neighbours 4 O at 1.41–1.54 Å
O ×8 at 0.4183 0.5107 0.9016; neighbours 3 B at 1.51–1.54 Å, 3 Rb at 3.31–3.75 Å
O ×8 at 0.3422 0.5577 0.6325; neighbours 2 B at 1.41–1.44 Å, 2 Rb at 2.80–2.87 Å
O ×8 at 0.7549 0.3492 0.7569; neighbours 2 B at 1.37–1.47 Å, 3 Rb at 2.76–3.43 Å
O ×8 at 0.1827 0.5968 0.7963; neighbours 2 B at 1.37–1.45 Å, 3 Rb at 2.92–3.65 Å
O ×8 at 0.0897 0.8026 0.9037; neighbours 2 B at 1.38–1.44 Å, 1 Rb at 2.71 Å
Volume 95.3 Å³ per formula unit, formation energy -2350 kJ/mol

Rb3B7O12
Space group P-1 (No. 2), 88 atoms in the conventional cell
Cell: a = 6.564 Å, b = 6.593 Å, c = 29.696 Å, α = 91.47 °, β = 91.59 °, γ = 119.06 °
Rb ×2 at 0.5957 0.8691 0.8486; neighbours 9 O at 2.82–3.46 Å
Rb ×2 at 0.0278 0.6393 0.8073; neighbours 9 O at 2.91–3.45 Å
Rb ×2 at 0.3229 0.2507 0.6396; neighbours 9 O at 2.74–3.71 Å
Rb ×2 at 0.0468 0.6653 0.6919; neighbours 11 O at 2.79–3.76 Å
Rb ×2 at 0.4219 0.2262 0.5224; neighbours 10 O at 2.82–3.52 Å
Rb ×2 at 0.6568 0.7892 0.9737; neighbours 9 O at 2.81–3.23 Å
B ×2 at 0.6167 0.8026 0.6522; neighbours 3 O at 1.37 Å
B ×2 at 0.9587 0.1631 0.7475; neighbours 3 O at 1.35–1.40 Å
B ×2 at 0.6392 0.7547 0.7389; neighbours 4 O at 1.42–1.51 Å
B ×2 at 0.5580 0.0858 0.7375; neighbours 3 O at 1.36–1.39 Å
B ×2 at 0.2210 0.0505 0.4195; neighbours 4 O at 1.43–1.50 Å
B ×2 at 0.8294 0.6204 0.0952; neighbours 4 O at 1.43–1.50 Å
B ×2 at 0.0532 0.3191 0.4278; neighbours 3 O at 1.34–1.40 Å
B ×2 at 0.3564 0.7645 0.5854; neighbours 4 O at 1.42–1.49 Å
B ×2 at 0.7744 0.2923 0.9303; neighbours 3 O at 1.35–1.38 Å
B ×2 at 0.3007 0.2186 0.8441; neighbours 3 O at 1.35–1.37 Å
B ×2 at 0.3929 0.3291 0.7614; neighbours 4 O at 1.44–1.51 Å
B ×2 at 0.0384 0.3730 0.5644; neighbours 3 O at 1.35–1.38 Å
B ×2 at 0.6741 0.8873 0.0776; neighbours 4 O at 1.44–1.49 Å
B ×2 at 0.0861 0.6894 0.9342; neighbours 3 O at 1.35–1.39 Å
O ×2 at 0.6351 0.7003 0.6905; neighbours 2 B at 1.37–1.47 Å, 3 Rb at 2.82–3.76 Å
O ×2 at 0.3970 0.7282 0.6334; neighbours 2 B at 1.37–1.49 Å, 3 Rb at 2.79–3.71 Å
O ×2 at 0.3819 0.2097 0.8030; neighbours 2 B at 1.35–1.47 Å, 2 Rb at 3.33–3.46 Å
O ×2 at 0.2996 0.0599 0.8732; neighbours 2 B at 1.37–1.48 Å, 2 Rb at 2.88–3.07 Å
O ×2 at 0.9810 0.1470 0.5627; neighbours 2 B at 1.35–1.46 Å, 3 Rb at 2.97–3.52 Å
O ×2 at 0.5875 0.5619 0.7659; neighbours 2 B at 1.42–1.44 Å, 3 Rb at 2.91–3.58 Å
O ×2 at 0.1798 0.3389 0.7497; neighbours 2 B at 1.35–1.46 Å, 3 Rb at 3.11–3.54 Å
O ×2 at 0.7965 0.2389 0.7387; neighbours 2 B at 1.39 Å, 2 Rb at 2.89–3.01 Å
O ×2 at 0.8599 0.5232 0.9437; neighbours 2 B at 1.38 Å, 1 Rb at 2.81 Å
O ×2 at 0.8846 0.9357 0.7538; neighbours 2 B at 1.35–1.51 Å, 3 Rb at 3.01–3.36 Å
O ×2 at 0.5520 0.1332 0.9384; neighbours 2 B at 1.35–1.49 Å, 3 Rb at 2.88–3.24 Å
O ×2 at 0.4807 0.8577 0.7454; neighbours 2 B at 1.36–1.51 Å, 3 Rb at 2.90–3.25 Å
O ×2 at 0.1888 0.0447 0.3692; neighbours 2 B at 1.37–1.50 Å, 2 Rb at 2.95–3.50 Å
O ×2 at 0.1267 0.5568 0.4300; neighbours 2 B at 1.38–1.40 Å, 1 Rb at 2.89 Å
O ×2 at 0.2664 0.5351 0.5609; neighbours 2 B at 1.36–1.49 Å, 3 Rb at 2.91–3.18 Å
O ×2 at 0.8587 0.0886 0.0554; neighbours 2 B at 1.35–1.48 Å, 2 Rb at 2.93–3.03 Å
O ×2 at 0.2218 0.3691 0.8563; neighbours 2 B at 1.37–1.50 Å, 2 Rb at 3.02 Å
O ×2 at 0.1737 0.8355 0.5833; neighbours 2 B at 1.36–1.49 Å, 3 Rb at 2.88–3.43 Å
O ×2 at 0.4371 0.0611 0.4332; neighbours 2 B at 1.42 Å, 2 Rb at 2.82–2.86 Å
O ×2 at 0.2311 0.6239 0.9148; neighbours 2 B at 1.36–1.48 Å, 3 Rb at 2.95–3.45 Å
O ×2 at 0.2229 0.2652 0.4366; neighbours 2 B at 1.34–1.49 Å, 2 Rb at 2.91–3.19 Å
O ×2 at 0.9155 0.2242 0.9097; neighbours 2 B at 1.36–1.49 Å, 2 Rb at 2.82–3.23 Å
O ×2 at 0.4130 0.1711 0.7262; neighbours 2 B at 1.36–1.51 Å, 2 Rb at 2.74–3.14 Å
O ×2 at 0.6885 0.6807 0.0667; neighbours 2 B at 1.43 Å, 2 Rb at 2.90–3.00 Å
Volume 280.5 Å³ per formula unit, formation energy -5697 kJ/mol

* * *

Crystal structures (±0.03 eV/atom)

Rb3BS3O12
Space group Ibca (No. 73), 152 atoms in the conventional cell
Cell: a = 7.189 Å, b = 14.652 Å, c = 22.583 Å
Rb ×16 at 0.1253 0.6160 0.1771; neighbours 10 O at 2.86–3.57 Å
Rb ×8 at 0.2500 0.5548 0.5000; neighbours 10 O at 2.77–3.60 Å
B ×8 at 0.0000 0.7500 0.4185; neighbours 4 O at 1.44–1.49 Å
S ×16 at 0.1336 0.6247 0.3424; neighbours 4 O at 1.44–1.59 Å
S ×8 at 0.2500 0.8102 0.5000; neighbours 4 O at 1.43–1.52 Å
O ×16 at 0.0173 0.8339 0.3862; neighbours 1 B at 1.44 Å, 1 S at 1.59 Å, 2 Rb at 3.03–3.60 Å
O ×16 at 0.0215 0.5801 0.2978; neighbours 1 S at 1.45 Å, 3 Rb at 2.88–3.02 Å
O ×16 at 0.6053 0.1372 0.5274; neighbours 1 S at 1.43 Å, 3 Rb at 2.89–3.40 Å
O ×16 at 0.1701 0.7417 0.4561; neighbours 1 B at 1.49 Å, 1 S at 1.52 Å, 1 Rb at 2.97 Å
O ×16 at 0.2404 0.5603 0.3776; neighbours 1 S at 1.45 Å, 3 Rb at 2.77–3.14 Å
O ×16 at 0.2451 0.6994 0.3204; neighbours 1 S at 1.44 Å, 3 Rb at 2.86–3.57 Å
Volume 297.4 Å³ per formula unit, formation energy -2.022 eV/atom

Rb3BSe3O12
Space group Ibca (No. 73), 152 atoms in the conventional cell
Cell: a = 7.414 Å, b = 15.117 Å, c = 23.307 Å
Rb ×16 at 0.6287 0.6162 0.1767; neighbours 10 O at 2.86–3.71 Å
Rb ×8 at 0.2500 0.0560 0.0000; neighbours 10 O at 2.78–3.74 Å
B ×8 at 0.0000 0.2500 0.9186; neighbours 4 O at 1.44–1.49 Å
Se ×16 at 0.6365 0.6234 0.3419; neighbours 4 O at 1.61–1.74 Å
Se ×8 at 0.2500 0.3128 0.0000; neighbours 4 O at 1.60–1.69 Å
O ×16 at 0.0261 0.3311 0.8872; neighbours 1 B at 1.44 Å, 1 Se at 1.74 Å, 2 Rb at 3.07–3.74 Å
O ×16 at 0.5141 0.5774 0.2932; neighbours 1 Se at 1.61 Å, 3 Rb at 2.90–3.13 Å
O ×16 at 0.5962 0.6302 0.0311; neighbours 1 Se at 1.60 Å, 3 Rb at 2.89–3.41 Å
O ×16 at 0.1638 0.2365 0.9549; neighbours 1 B at 1.49 Å, 1 Se at 1.69 Å, 1 Rb at 2.99 Å
O ×16 at 0.7444 0.5518 0.3806; neighbours 1 Se at 1.62 Å, 3 Rb at 2.78–3.29 Å
O ×16 at 0.2648 0.2021 0.8193; neighbours 1 Se at 1.61 Å, 3 Rb at 2.86–3.71 Å
Volume 326.5 Å³ per formula unit, formation energy -1.506 eV/atom